## Relaxed crystal structures (computed, ±3 kJ/mol per atom)

Li5W2O7
Space group P-1 (No. 2), 28 atoms in the conventional cell
Cell: a = 5.185 Å, b = 5.948 Å, c = 9.183 Å, α = 107.80 °, β = 90.71 °, γ = 109.04 °
Li ×2 at 0.5251 0.7972 0.0073; neighbours 6 O at 1.91–2.36 Å
Li ×2 at 0.2266 0.8863 0.4288; neighbours 6 O at 2.05–2.28 Å
Li ×2 at 0.3758 0.8138 0.7091; neighbours 6 O at 2.04–2.25 Å
Li ×2 at 0.2078 0.3908 0.4288; neighbours 6 O at 2.08–2.30 Å
Li ×2 at 0.9139 0.9992 0.8528; neighbours 6 O at 2.03–2.24 Å
W ×2 at 0.9509 0.5372 0.8811; neighbours 6 O at 1.90–2.11 Å, 1 W at 2.44 Å
W ×2 at 0.3548 0.2936 0.6991; neighbours 6 O at 1.82–2.11 Å
O ×2 at 0.2017 0.8728 0.9308; neighbours 1 W at 1.90 Å, 5 Li at 1.91–2.21 Å
O ×2 at 0.4915 0.2530 0.5049; neighbours 1 W at 1.90 Å, 5 Li at 2.05–2.11 Å
O ×2 at 0.6474 0.1914 0.7858; neighbours 2 W at 2.04 Å, 4 Li at 2.05–2.24 Å
O ×2 at 0.2236 0.3748 0.9192; neighbours 3 W at 2.03–2.11 Å, 3 Li at 2.11–2.36 Å
O ×2 at 0.0984 0.9781 0.6477; neighbours 1 W at 1.82 Å, 5 Li at 2.09–2.28 Å
O ×2 at 0.9056 0.5395 0.3367; neighbours 2 W at 1.99–2.11 Å, 4 Li at 2.04–2.30 Å
O ×2 at 0.3521 0.3609 0.2083; neighbours 2 W at 2.03–2.10 Å, 4 Li at 2.03–2.25 Å
Volume 126.5 Å³ per formula unit, formation energy -2976 kJ/mol

PtTe
Space group R-3m (No. 166), 12 atoms in the conventional cell
Cell: a = 3.946 Å, c = 19.724 Å
Te ×6 at 0.6667 0.3333 0.2340; neighbours 3 Pt at 2.60 Å
Pt ×6 at 0.3333 0.6667 0.2970; neighbours 3 Te at 2.60 Å, 3 Pt at 2.69 Å
Volume 44.3 Å³ per formula unit, formation energy -59 kJ/mol